Crystal structures (calculated, machine-learned potential, ±0.05 eV per atom)

### BaCl2
Space group Pnma (No. 62), 12 atoms in the conventional cell
Cell: a = 7.796 Å, b = 4.687 Å, c = 9.373 Å
Ba ×4 at 0.2486 0.7500 0.3814; neighbours 9 Cl at 3.04–3.52 Å
Cl ×4 at 0.0298 0.7500 0.6710; neighbours 5 Ba at 3.21–3.52 Å
Cl ×4 at 0.3568 0.2500 0.5692; neighbours 4 Ba at 3.04–3.11 Å
Volume 85.6 Å³ per formula unit, formation energy −8.97 eV per formula unit

### Hf3Al2
Space group P4_2/mnm (No. 136), 20 atoms in the conventional cell
Cell: a = 7.523 Å, c = 6.893 Å
Hf ×4 at 0.3453 0.3453 0.0000; neighbours 6 Al at 2.79–2.89 Å, 11 Hf at 3.29–4.25 Å
Hf ×4 at 0.2015 0.7985 0.0000; neighbours 6 Al at 2.74–2.90 Å, 11 Hf at 3.21–4.29 Å
Hf ×4 at 0.0000 0.5000 0.2500; neighbours 4 Al at 3.00 Å, 10 Hf at 3.21–3.45 Å
Al ×8 at 0.1217 0.1217 0.2109; neighbours 2 Al at 2.59–2.91 Å, 8 Hf at 2.74–3.00 Å
Volume 97.5 Å³ per formula unit, formation energy −1.94 eV per formula unit

### H3PO3
Space group Pc (No. 7), 56 atoms in the conventional cell
Cell: a = 7.196 Å, b = 7.164 Å, c = 13.578 Å, β = 119.36 °
P ×2 at 0.3790 0.2794 0.3920; neighbours 3 O at 1.61–1.63 Å
P ×2 at 0.1044 0.2608 0.6154; neighbours 3 O at 1.61–1.63 Å
P ×2 at 0.6679 0.2726 0.1304; neighbours 1 H at 1.38 Å, 3 O at 1.48–1.57 Å
P ×2 at 0.9218 0.1693 0.8489; neighbours 3 O at 1.59–1.63 Å
H ×2 at 0.5979 0.5452 0.6146; neighbours 1 P at 1.38 Å
H ×2 at 0.4251 0.5520 0.3350; neighbours 1 O at 0.98 Å
H ×2 at 0.2102 0.9703 0.6563; neighbours 1 O at 0.98 Å
H ×2 at 0.5004 0.2078 0.2782; neighbours 1 O at 0.98 Å
H ×2 at 0.4609 0.2967 0.6898; neighbours 1 O at 0.97 Å
H ×2 at 0.5496 0.0640 0.5165; neighbours 1 O at 0.99 Å
H ×2 at 0.1274 0.3108 0.4589; neighbours 1 O at 0.98 Å
H ×2 at 0.8161 0.1282 0.2956; neighbours 1 O at 0.99 Å
H ×2 at 0.8161 0.2685 0.6760; neighbours 1 O at 0.98 Å
H ×2 at 0.8714 0.2527 0.0544; neighbours 1 O at 0.99 Å
H ×2 at 0.2716 0.2035 0.9391; neighbours 1 O at 0.99 Å
H ×2 at 0.8973 0.4221 0.9348; neighbours 1 O at 0.98 Å
O ×2 at 0.4993 0.4737 0.4022; neighbours 1 H at 0.98 Å, 1 P at 1.61 Å
O ×2 at 0.1586 0.0526 0.5908; neighbours 1 H at 0.98 Å, 1 P at 1.62 Å
O ×2 at 0.3680 0.1869 0.2799; neighbours 1 H at 0.98 Å, 1 P at 1.63 Å
O ×2 at 0.3432 0.3405 0.7000; neighbours 1 H at 0.97 Å, 1 P at 1.63 Å
O ×2 at 0.5852 0.1841 0.4943; neighbours 1 H at 0.99 Å, 1 P at 1.61 Å
O ×2 at 0.0435 0.3510 0.4943; neighbours 1 H at 0.98 Å, 1 P at 1.61 Å
O ×2 at 0.7324 0.2415 0.2577; neighbours 1 H at 0.99 Å, 1 P at 1.57 Å
O ×2 at 0.7689 0.2803 0.7320; neighbours 1 H at 0.98 Å, 1 P at 1.63 Å
O ×2 at 0.8828 0.2601 0.1299; neighbours 1 H at 0.99 Å, 1 P at 1.55 Å
O ×2 at 0.1443 0.2525 0.8717; neighbours 1 H at 0.99 Å, 1 P at 1.59 Å
O ×2 at 0.5006 0.1441 0.0502; neighbours 1 P at 1.48 Å
O ×2 at 0.8629 0.2886 0.9307; neighbours 1 H at 0.98 Å, 1 P at 1.61 Å
Volume 76.3 Å³ per formula unit, formation energy −9.45 eV per formula unit

### Ba2Zn7F18
Space group P-1 (No. 2), 27 atoms in the conventional cell
Cell: a = 6.981 Å, b = 7.260 Å, c = 7.455 Å, α = 94.20 °, β = 93.04 °, γ = 116.28 °
Ba ×2 at 0.3153 0.6883 0.6311; neighbours 12 F at 2.72–2.94 Å
Zn ×1 at 0.0000 0.0000 0.5000; neighbours 6 F at 2.00–2.04 Å
Zn ×2 at 0.1924 0.8722 0.1790; neighbours 6 F at 1.94–2.08 Å
Zn ×2 at 0.8214 0.6197 0.8054; neighbours 6 F at 1.95–2.06 Å
Zn ×2 at 0.6096 0.7315 0.1230; neighbours 6 F at 1.94–2.13 Å
F ×2 at 0.4800 0.5609 0.3232; neighbours 2 Zn at 2.00–2.06 Å, 2 Ba at 2.79–2.89 Å
F ×2 at 0.1115 0.7731 0.9241; neighbours 2 Zn at 1.94 Å, 1 Ba at 2.84 Å
F ×2 at 0.7159 0.9895 0.5558; neighbours 2 Zn at 2.02–2.08 Å, 2 Ba at 2.80–2.89 Å
F ×2 at 0.9208 0.7167 0.5699; neighbours 2 Zn at 1.98 Å, 2 Ba at 2.87–2.90 Å
F ×2 at 0.9084 0.8743 0.2374; neighbours 3 Zn at 1.98–2.06 Å
F ×2 at 0.7011 0.8229 0.8775; neighbours 3 Zn at 2.03–2.08 Å, 1 Ba at 2.91 Å
F ×2 at 0.1020 0.6056 0.2834; neighbours 2 Zn at 1.99–2.01 Å, 2 Ba at 2.80–2.89 Å
F ×2 at 0.4993 0.9277 0.1844; neighbours 2 Zn at 1.94–1.99 Å, 1 Ba at 2.72 Å
F ×2 at 0.6801 0.4881 0.0265; neighbours 3 Zn at 2.04–2.13 Å, 1 Ba at 2.94 Å
Volume 336.3 Å³ per formula unit, formation energy −81.69 eV per formula unit

### Na2W4O13
Space group P-1 (No. 2), 19 atoms in the conventional cell
Cell: a = 3.889 Å, b = 8.220 Å, c = 8.362 Å, α = 95.47 °, β = 103.13 °, γ = 90.62 °
Na ×2 at 0.7056 0.6909 0.4201; neighbours 6 O at 2.30–2.65 Å
W ×2 at 0.9779 0.6322 0.8246; neighbours 6 O at 1.74–2.14 Å
W ×2 at 0.8376 0.0226 0.8050; neighbours 6 O at 1.74–2.23 Å
O ×2 at 0.9955 0.8452 0.9923; neighbours 3 W at 1.90–2.23 Å
O ×2 at 0.6102 0.9873 0.1851; neighbours 2 W at 1.76–2.13 Å
O ×2 at 0.4377 0.6428 0.8399; neighbours 2 W at 1.76–2.14 Å
O ×1 at 0.0000 0.5000 0.0000; neighbours 2 W at 1.89 Å
O ×2 at 0.8412 0.4889 0.6533; neighbours 1 W at 1.74 Å, 3 Na at 2.46–2.65 Å
O ×2 at 0.8203 0.1545 0.6533; neighbours 1 W at 1.74 Å, 2 Na at 2.41–2.45 Å
O ×2 at 0.1546 0.1886 0.3119; neighbours 2 W at 1.91–1.95 Å, 1 Na at 2.30 Å
Volume 259.0 Å³ per formula unit, formation energy −42.94 eV per formula unit

### MgCo3NiO8
Space group C2/m (No. 12), 26 atoms in the conventional cell
Cell: a = 9.642 Å, b = 5.551 Å, c = 5.790 Å, β = 123.97 °
Mg ×2 at 0.0000 0.0000 0.5000; neighbours 6 O at 2.11 Å
Co ×4 at 0.2500 0.7500 0.0000; neighbours 6 O at 1.86–1.88 Å
Co ×2 at 0.0000 0.5000 0.0000; neighbours 6 O at 1.91 Å
Ni ×2 at 0.0000 0.0000 0.0000; neighbours 6 O at 1.86 Å
O ×4 at 0.2665 0.5000 0.8027; neighbours 2 Co at 1.86 Å, 1 Ni at 1.87 Å
O ×8 at 0.0151 0.7564 0.7935; neighbours 1 Ni at 1.86 Å, 2 Co at 1.88–1.92 Å, 1 Mg at 2.11 Å
O ×4 at 0.2612 0.0000 0.7930; neighbours 3 Co at 1.88–1.91 Å, 1 Mg at 2.11 Å
Volume 128.5 Å³ per formula unit, formation energy −18.02 eV per formula unit